## Average Mg voltages between lowest structures, 0 K (computed, ±0.12 V)

{"composition without Mg": "Ba2MnO4", "step": "Ba2MnO4 to Ba2MgMnO4", "Mg per unit of it": "0 to 1", "voltage against Mg metal (V)": "1.58"}

* * *

## Average Mg voltages between lowest structures, 0 K (±0.13 V)

composition without Mg  step                      Mg per unit of it  voltage against Mg metal (V)
KMn16O32                KMn16O32 to KMgMn16O32    0 to 1             2.12
KSbP2O8                 KSbP2O8 to KMgSbP2O8      0 to 1             2.46
K2MnO4                  K2MnO4 to K8MgMn4O16      0 to 0.25          2.36
La2CrO6                 La2CrO6 to MgLa2CrO6      0 to 1             2.64
La2MoO6                 La2MoO6 to MgLa2MoO6      0 to 1             1.50
La4Ti3O12               La4Ti3O12 to MgLa4Ti3O12  0 to 1             0.89